Relaxed crystal structure (computed, ±0.03 eV per atom)

### K2SrTi10O22
Space group Cm (No. 8), 70 atoms in the conventional cell
Cell: a = 15.275 Å, b = 3.778 Å, c = 15.426 Å, β = 102.75 °
K ×2 at 0.9854 0.5000 0.4570; neighbours 11 O at 2.62–3.54 Å
K ×2 at 0.5583 0.0000 0.1568; neighbours 11 O at 2.65–3.30 Å
Sr ×2 at 0.9419 0.5000 0.8327; neighbours 11 O at 2.60–3.36 Å
Ti ×2 at 0.6398 0.5000 0.3591; neighbours 6 O at 1.86–2.10 Å
Ti ×2 at 0.8624 0.0000 0.6342; neighbours 6 O at 1.81–2.14 Å
Ti ×2 at 0.7021 0.5000 0.5649; neighbours 6 O at 1.79–2.31 Å
Ti ×2 at 0.7962 0.0000 0.4328; neighbours 6 O at 1.75–2.32 Å
Ti ×2 at 0.6642 0.5000 0.9630; neighbours 6 O at 1.80–2.22 Å
Ti ×2 at 0.8341 0.0000 0.0369; neighbours 6 O at 1.77–2.19 Å
Ti ×2 at 0.5982 0.5000 0.7534; neighbours 6 O at 1.83–2.18 Å
Ti ×2 at 0.9028 0.0000 0.2408; neighbours 6 O at 1.82–2.14 Å
Ti ×2 at 0.7449 0.5000 0.1636; neighbours 6 O at 1.73–2.24 Å
Ti ×2 at 0.7533 0.0000 0.8368; neighbours 6 O at 1.74–2.19 Å
O ×2 at 0.8002 0.5000 0.0404; neighbours 4 Ti at 1.96–2.24 Å
O ×2 at 0.6998 0.0000 0.9571; neighbours 4 Ti at 1.97–2.19 Å
O ×2 at 0.7678 0.5000 0.4434; neighbours 4 Ti at 1.95–2.31 Å, 1 K at 3.28 Å
O ×2 at 0.7349 0.0000 0.5577; neighbours 4 Ti at 1.96–2.32 Å
O ×2 at 0.5595 0.5000 0.8813; neighbours 2 Ti at 1.80–2.18 Å, 2 Sr at 2.60 Å
O ×2 at 0.9337 0.0000 0.1216; neighbours 2 Ti at 1.77–2.00 Å, 2 K at 2.65 Å
O ×2 at 0.8355 0.5000 0.6373; neighbours 3 Ti at 1.94–2.10 Å, 1 Sr at 3.09 Å
O ×2 at 0.6662 0.0000 0.3658; neighbours 3 Ti at 1.93–2.03 Å, 2 K at 3.28–3.37 Å
O ×2 at 0.6420 0.5000 0.6520; neighbours 2 Ti at 1.79–1.83 Å
O ×2 at 0.8577 0.0000 0.3494; neighbours 2 Ti at 1.75–1.95 Å, 2 K at 2.95 Å
O ×2 at 0.6369 0.5000 0.0705; neighbours 2 Ti at 1.80–1.93 Å, 2 K at 2.74 Å
O ×2 at 0.8657 0.0000 0.9272; neighbours 2 Ti at 1.86–1.96 Å, 2 Sr at 2.79 Å
O ×2 at 0.6880 0.5000 0.2493; neighbours 2 Ti at 1.73–1.99 Å, 2 K at 2.88 Å
O ×2 at 0.8155 0.0000 0.7550; neighbours 2 Ti at 1.74–2.14 Å, 2 Sr at 2.78 Å
O ×2 at 0.5213 0.5000 0.2957; neighbours 2 Ti at 1.82–1.86 Å, 4 K at 3.00–3.27 Å
O ×2 at 0.9761 0.0000 0.7143; neighbours 2 Ti at 1.83–1.90 Å, 2 Sr at 2.76 Å
O ×2 at 0.6067 0.5000 0.4706; neighbours 2 Ti at 1.82–1.90 Å, 2 K at 2.62 Å
O ×2 at 0.8976 0.0000 0.5296; neighbours 2 Ti at 1.81–1.90 Å, 2 K at 2.70 Å
O ×2 at 0.7249 0.5000 0.8448; neighbours 4 Ti at 1.95–2.22 Å, 1 Sr at 3.36 Å
O ×2 at 0.7731 0.0000 0.1527; neighbours 4 Ti at 1.95–2.19 Å, 1 K at 3.30 Å
O ×2 at 0.8762 0.5000 0.2294; neighbours 3 Ti at 1.93–2.04 Å, 2 K at 3.22–3.54 Å
O ×2 at 0.6200 0.0000 0.7737; neighbours 3 Ti at 1.93–2.05 Å, 1 Sr at 3.05 Å
Volume 434.2 Å³ per formula unit, formation energy -113.03 eV per formula unit

Relaxed crystal structures (±3 kJ/mol per atom)

### KTaV2O8
Space group Pnma (No. 62), 48 atoms in the conventional cell
Cell: a = 14.665 Å, b = 5.591 Å, c = 8.499 Å
K ×4 at 0.3757 0.7500 0.4506
Ta ×4 at 0.1145 0.7500 0.3063
V ×4 at 0.2870 0.7500 0.0073
V ×4 at 0.0310 0.7500 0.7098
O ×8 at 0.1995 0.5088 0.3942
O ×8 at 0.0329 0.5002 0.2242
O ×4 at 0.1819 0.7500 0.1095
O ×4 at 0.0476 0.7500 0.5092
O ×4 at 0.3663 0.7500 0.1371
O ×4 at 0.3728 0.2500 0.3003
Volume 174.2 Å³ per formula unit, formation energy -3023 kJ/mol

---

### KTaWO7
Space group C2 (No. 5), 40 atoms in the conventional cell
Cell: a = 12.554 Å, b = 7.521 Å, c = 7.317 Å, β = 125.30 °
K ×4 at 0.1901 0.6543 0.9394
Ta ×2 at 0.0000 0.9942 0.5000
Ta ×2 at 0.0000 0.0283 0.0000
W ×4 at 0.2422 0.2901 0.5050
O ×4 at 0.4331 0.4999 0.1828
O ×4 at 0.8156 0.5108 0.5628
O ×4 at 0.1290 0.8246 0.1965
O ×4 at 0.1278 0.1900 0.5589
O ×4 at 0.1308 0.1940 0.1980
O ×4 at 0.1299 0.8204 0.5606
O ×2 at 0.0000 0.5048 0.0000
O ×2 at 0.0000 0.5039 0.5000
Volume 141.0 Å³ per formula unit, formation energy -2051 kJ/mol

---

### KYTa2O7
Space group Imma (No. 74), 44 atoms in the conventional cell
Cell: a = 7.328 Å, b = 7.447 Å, c = 10.598 Å
K ×4 at 0.7500 0.2500 0.7500
Y ×4 at 0.5000 0.0000 0.0000
Ta ×4 at 0.7500 0.2500 0.2500
Ta ×4 at 0.5000 0.0000 0.5000
O ×4 at 0.0000 0.7500 0.4092
O ×4 at 0.0000 0.7500 0.6839
O ×4 at 0.5000 0.2500 0.5581
O ×16 at 0.6977 0.0637 0.3786
Volume 144.6 Å³ per formula unit, formation energy -3385 kJ/mol

---

### K2TbO3
Space group C2/c (No. 15), 48 atoms in the conventional cell
Cell: a = 6.001 Å, b = 10.409 Å, c = 12.526 Å, β = 99.41 °
K ×8 at 0.7321 0.4225 0.9999
K ×4 at 0.0000 0.0862 0.7500
K ×4 at 0.2500 0.2500 0.0000
Tb ×4 at 0.0000 0.4191 0.7500
Tb ×4 at 0.5000 0.2518 0.7500
O ×8 at 0.6622 0.3908 0.6546
O ×8 at 0.8374 0.2814 0.8460
O ×8 at 0.4244 0.0858 0.8463
Volume 96.5 Å³ per formula unit, formation energy -1450 kJ/mol

---

### KTcO4
Space group I4_1/a (No. 88), 24 atoms in the conventional cell, origin choice 2
Cell: a = 5.600 Å, c = 12.573 Å
K ×4 at 0.5000 0.2500 0.3750
Tc ×4 at 0.0000 0.7500 0.3750
O ×16 at 0.2224 0.6308 0.4527
Volume 98.6 Å³ per formula unit, formation energy -999 kJ/mol
Same arrangement of atoms: CaWO4, BaWO4, NaReO4, CeNbO4

---

### KTcO3
Space group Pm-3m (No. 221), 5 atoms in the conventional cell
Cell: a = 3.868 Å
K ×1 at 0.0000 0.0000 0.0000
Tc ×1 at 0.5000 0.5000 0.5000
O ×3 at 0.5000 0.5000 0.0000
Volume 57.9 Å³ per formula unit, formation energy -828 kJ/mol
Same arrangement of atoms: CsHgCl3, RbOsO3, KMgH3, RbFeF3